## Polymorphs of Cu9S5 (calculated, from a machine-learned potential, ±9 kJ/mol)

a) P-1, 206.9 Å³ per formula unit, relative energy 0.0 kJ/mol; a = 6.725 Å, b = 7.760 Å, c = 8.683 Å, α = 77.2 °, β = 75.0 °, γ = 73.3 °
   Cu: 4 S at 2.30–2.47 Å
   S: 7 to 8 Cu at 2.30–2.47 Å

b) R-3m, 206.6 Å³ per formula unit, relative energy 21.9 kJ/mol; a = 3.867 Å, c = 47.849 Å
   Cu: 3 to 6 S at 2.24–2.75 Å
   S: 7 to 8 Cu at 2.24–2.75 Å

c) C2, 209.4 Å³ per formula unit, relative energy 21.7 kJ/mol; a = 11.500 Å, b = 5.869 Å, c = 8.139 Å, β = 130.3 °
   Cu: 2 to 4 S at 2.21–2.46 Å
   S: 6 Cu at 2.21–2.46 Å

---

## Polymorphs of Cu9Se4Cl6O14 (±5 kcal/mol)

1) C2/m, 518.7 Å³ per formula unit, energy above the lowest 1.4 kcal/mol
   Cu: 2 to 5 O at 1.88–2.18 Å, 0 to 2 Cl at 2.22–2.77 Å
   Se: 3 O at 1.69–1.71 Å
   Cl: 1 to 3 Cu at 2.22–2.77 Å
   O: 2 to 4 Cu at 1.88–2.18 Å, 0 to 1 Se at 1.69–1.71 Å
2) P2_1/c, 518.5 Å³ per formula unit, energy above the lowest 0.0 kcal/mol
   Cu: 2 to 4 O at 1.90–2.11 Å, 0 to 2 Cl at 2.22–2.85 Å
   Se: 3 O at 1.68–1.73 Å
   Cl: 1 to 3 Cu at 2.22–2.85 Å
   O: 0 to 1 Se at 1.68–1.73 Å, 1 to 4 Cu at 1.90–2.11 Å

---

## Polymorphs of CuAl (±7 meV/atom)

A) Pm-3m, 26.3 Å³ per formula unit, relative energy 77 meV/atom
   Al: 8 Cu at 2.57 Å, 6 Al at 2.97 Å
   Cu: 8 Al at 2.57 Å, 6 Cu at 2.97 Å
B) C2/m, 27.6 Å³ per formula unit, relative energy 0 meV/atom
   Al: 6 Cu at 2.39–2.56 Å, 6 Al at 2.89 Å
   Al: 6 Cu at 2.44–2.65 Å, 4 Al at 2.85–2.89 Å
   Al: 8 Cu at 2.50–2.77 Å, 2 Al at 2.88 Å
   Cu: 6 Al at 2.50–2.59 Å, 4 Cu at 2.55 Å
   Cu: 7 Al at 2.39–2.77 Å, 4 Cu at 2.55–2.63 Å
   Cu: 7 Al at 2.50–2.68 Å, 5 Cu at 2.56–3.09 Å

---

## Polymorphs of CuAl2O4 (±1.1 kcal/mol)

1) Cm, 65.1 Å³ per formula unit, energy above the lowest 4.8 kcal/mol
   Al: 4 to 6 O at 1.77–2.03 Å
   Cu: 4 to 6 O at 1.83–2.20 Å
   O: 0 to 2 Cu at 1.83–2.20 Å, 2 to 4 Al at 1.77–2.03 Å
2) I4_1/amd, 64.6 Å³ per formula unit, energy above the lowest 0.0 kcal/mol
   Al: 6 O at 1.89–1.91 Å
   Cu: 4 O at 1.94 Å
   O: 3 Al at 1.89–1.91 Å, 1 Cu at 1.94 Å
3) P1, 65.0 Å³ per formula unit, energy above the lowest 5.4 kcal/mol
   Al: 4 to 6 O at 1.78–2.07 Å
   Cu: 4 to 6 O at 1.86–2.24 Å
   O: 2 to 4 Al at 1.78–2.07 Å, 0 to 2 Cu at 1.86–2.24 Å
4) Imma, 65.0 Å³ per formula unit, energy above the lowest 4.1 kcal/mol
   Al: 4 to 6 O at 1.79–1.94 Å
   Cu: 6 O at 1.96–2.23 Å
   O: 2 to 3 Al at 1.79–1.94 Å, 1 to 2 Cu at 1.96–2.23 Å